# Relaxed crystal structure (calculated, from a machine-learned potential, ±0.03 eV per atom)

### CaHoO3
Space group Pm (No. 6), 5 atoms in the conventional cell
Cell: a = 4.327 Å, b = 4.282 Å, c = 4.516 Å, β = 107.24 °
Ca ×1 at 0.1708 0.5000 0.8868; neighbours 6 O at 2.38–2.51 Å
Ho ×1 at 0.4764 0.0000 0.5013; neighbours 6 O at 2.18–2.37 Å
O ×1 at 0.3639 0.5000 0.4424; neighbours 2 Ho at 2.19 Å, 2 Ca at 2.39 Å
O ×1 at 0.0044 0.0000 0.6668; neighbours 2 Ho at 2.18–2.37 Å, 2 Ca at 2.38 Å
O ×1 at 0.4845 0.0000 0.0027; neighbours 2 Ho at 2.25 Å, 2 Ca at 2.51 Å
Volume 79.9 Å³ per formula unit, formation energy -14.68 eV per formula unit